Relaxed crystal structures (computed, ±0.05 eV per atom)

### DyPdGe
Space group C2/m (No. 12), 12 atoms in the conventional cell
Cell: a = 10.327 Å, b = 4.303 Å, c = 6.947 Å, β = 132.10 °
Dy ×4 at 0.5479 0.0000 0.3081; neighbours 6 Ge at 3.02–3.24 Å, 6 Pd at 3.02–3.19 Å, 6 Dy at 3.41–4.30 Å
Ge ×4 at 0.8412 0.0000 0.8988; neighbours 3 Pd at 2.49–2.71 Å, 1 Ge at 2.56 Å, 6 Dy at 3.02–3.24 Å
Pd ×4 at 0.6772 0.5000 0.7301; neighbours 3 Ge at 2.49–2.71 Å, 1 Pd at 2.81 Å, 6 Dy at 3.02–3.19 Å
Volume 57.3 Å³ per formula unit, formation energy -2.97 eV per formula unit

### DyPd2Ge2
Space group I4/mmm (No. 139), 10 atoms in the conventional cell
Cell: a = 4.184 Å, c = 10.122 Å
Dy ×2 at 0.5000 0.5000 0.5000; neighbours 10 Ge at 3.19–3.86 Å, 8 Pd at 3.28 Å, 4 Dy at 4.18 Å
Ge ×4 at 0.5000 0.5000 0.1189; neighbours 1 Ge at 2.41 Å, 4 Pd at 2.48 Å, 5 Dy at 3.19–3.86 Å
Pd ×4 at 0.5000 0.0000 0.2500; neighbours 4 Ge at 2.48 Å, 4 Pd at 2.96 Å, 4 Dy at 3.28 Å
Volume 88.6 Å³ per formula unit, formation energy -4.43 eV per formula unit
Same arrangement of atoms: YNi2Ge2, HoRu2Si2, LaNi2P2, TbIr2Si2